# Lowest-energy products of mixtures of solids, 0 K (computed)

DyCl3 + CeCl3: no products of lower energy found
Sc2Te3 + IrTe2: no products of lower energy found
Li2Te + Hg: no products of lower energy found
FeSe + 2 Cs = Fe + Cs2Se   -317 ± 15 kJ/mol
TcO2 + V2O5: no products of lower energy found
3 WS2 + 4 Np = 3 W + 2 Np2S3   -1198 ± 110 kJ/mol
EuF3 + HF: no products of lower energy found
CrCl3 + RbCl: no products of lower energy found